## Relaxed crystal structure (calculated, from a machine-learned potential, ±0.03 eV/atom)

YCrO4
Space group C222 (No. 21), 48 atoms in the conventional cell
Cell: a = 6.229 Å, b = 10.106 Å, c = 9.966 Å
Y ×2 at 0.0000 0.5000 0.5000; neighbours 8 O at 2.30–2.40 Å
Y ×2 at 0.0000 0.0000 0.0000; neighbours 8 O at 2.30–2.41 Å
Y ×4 at 0.2500 0.2500 0.7497; neighbours 8 O at 2.30–2.41 Å
Cr ×4 at 0.2500 0.2500 0.2515; neighbours 4 O at 1.70 Å
Cr ×2 at 0.5000 0.0000 0.0000; neighbours 4 O at 1.70 Å
Cr ×2 at 0.0000 0.0000 0.5000; neighbours 4 O at 1.70 Å
O ×8 at 0.1759 0.0854 0.5972; neighbours 1 Cr at 1.70 Å, 2 Y at 2.30–2.40 Å
O ×8 at 0.6750 0.0938 0.0895; neighbours 1 Cr at 1.70 Å, 2 Y at 2.30–2.41 Å
O ×8 at 0.9269 0.3355 0.6522; neighbours 1 Cr at 1.70 Å, 2 Y at 2.30–2.40 Å
O ×8 at 0.9240 0.8385 0.1560; neighbours 1 Cr at 1.70 Å, 2 Y at 2.30–2.41 Å
Volume 78.4 Å³ per formula unit, formation energy -2.776 eV/atom

* * *

## Relaxed crystal structures (±1.2 kcal/mol per atom)

### ZrPt2Al
Space group P-1 (No. 2), 8 atoms in the conventional cell
Cell: a = 3.998 Å, b = 5.176 Å, c = 6.991 Å, α = 81.20 °, β = 89.62 °, γ = 69.38 °
Zr ×2 at 0.1482 0.1927 0.1526
Al ×2 at 0.8710 0.7298 0.3410
Pt ×2 at 0.4156 0.6433 0.1443
Pt ×2 at 0.3407 0.7892 0.5430
Volume 66.8 Å³ per formula unit, formation energy −92 kcal/mol

---

### LiInF4
Space group Pbcn (No. 60), 24 atoms in the conventional cell
Cell: a = 4.729 Å, b = 11.606 Å, c = 4.941 Å
Li ×4 at 0.0000 0.9456 0.2500
In ×4 at 0.0000 0.6682 0.2500
F ×8 at 0.2370 0.9433 0.9323
F ×8 at 0.7730 0.1919 0.5817
Volume 67.8 Å³ per formula unit, formation energy −405 kcal/mol

---

### Mg4Si3
Space group P1 (No. 1), 14 atoms in the conventional cell
Cell: a = 5.330 Å, b = 7.037 Å, c = 7.887 Å, α = 104.46 °, β = 103.98 °, γ = 95.13 °
Mg ×1 at 0.7370 0.2580 0.9578
Mg ×1 at 0.0687 0.0547 0.2372
Mg ×1 at 0.2157 0.2630 0.6766
Mg ×1 at 0.4112 0.5169 0.3829
Mg ×1 at 0.5981 0.0137 0.5369
Mg ×1 at 0.0889 0.6434 0.0099
Mg ×1 at 0.0330 0.7792 0.4823
Mg ×1 at 0.5244 0.7815 0.8343
Si ×1 at 0.5691 0.1273 0.2137
Si ×1 at 0.6227 0.7828 0.1958
Si ×1 at 0.7165 0.4338 0.6942
Si ×1 at 0.8939 0.3857 0.4310
Si ×1 at 0.2601 0.2652 0.0204
Si ×1 at 0.0108 0.9448 0.8268
Volume 137.2 Å³ per formula unit, formation energy 10 kcal/mol

---

### SnBi2Te4
Space group R-3m (No. 166), 21 atoms in the conventional cell
Cell: a = 4.395 Å, c = 41.149 Å
Sn ×3 at 0.0000 0.0000 0.0000
Bi ×6 at 0.3333 0.6667 0.2396
Te ×6 at 0.6667 0.3333 0.1980
Te ×6 at 0.6667 0.3333 0.0442
Volume 229.5 Å³ per formula unit, formation energy −34 kcal/mol
Same arrangement of atoms: GeBi2Te4, MnBi2Te4, PbBi2Se4, SnSb2Te4

---

### Na2MgAlF7
Space group Ima2 (No. 46), 44 atoms in the conventional cell
Cell: a = 9.934 Å, b = 7.272 Å, c = 7.002 Å
Na ×4 at 0.2500 0.2466 0.6615
Na ×4 at 0.5000 0.5000 0.4124
Mg ×4 at 0.2500 0.7501 0.1612
Al ×4 at 0.5000 0.5000 0.9112
F ×8 at 0.3872 0.9314 0.5967
F ×8 at 0.3874 0.9309 0.2257
F ×4 at 0.7500 0.1368 0.9112
F ×8 at 0.5862 0.7217 0.9113
Volume 126.5 Å³ per formula unit, formation energy −922 kcal/mol

---

### BaMg14SiO16
Space group P1 (No. 1), 32 atoms in the conventional cell
Cell: a = 4.113 Å, b = 8.011 Å, c = 11.422 Å, α = 93.65 °, β = 99.78 °, γ = 90.02 °
Ba ×1 at 0.1855 0.4028 0.9363
Mg ×1 at 0.4518 0.0061 0.4940
Mg ×1 at 0.4423 0.5068 0.4750
Mg ×1 at 0.7580 0.2177 0.1115
Mg ×1 at 0.7511 0.7294 0.0871
Mg ×1 at 0.9491 0.2546 0.4892
Mg ×1 at 0.9539 0.7627 0.4997
Mg ×1 at 0.8638 0.9884 0.3060
Mg ×1 at 0.8500 0.4918 0.2789
Mg ×1 at 0.0580 0.0254 0.7192
Mg ×1 at 0.0325 0.5258 0.6678
Mg ×1 at 0.3544 0.2339 0.2916
Mg ×1 at 0.3557 0.7436 0.2921
Mg ×1 at 0.5357 0.2701 0.6710
Mg ×1 at 0.5398 0.7762 0.6826
Si ×1 at 0.1092 0.9903 0.0232
O ×1 at 0.3657 0.9884 0.3105
O ×1 at 0.3571 0.4917 0.2948
O ×1 at 0.5391 0.0245 0.6793
O ×1 at 0.5477 0.5232 0.6994
O ×1 at 0.8535 0.2388 0.2879
O ×1 at 0.8438 0.7406 0.2670
O ×1 at 0.0428 0.2806 0.6864
O ×1 at 0.0392 0.7710 0.6810
O ×1 at 0.1445 0.0535 0.8939
O ×1 at 0.7486 0.4643 0.0678
O ×1 at 0.9474 0.0065 0.4846
O ×1 at 0.9472 0.5085 0.4855
O ×1 at 0.2760 0.1729 0.1047
O ×1 at 0.2590 0.7958 0.0545
O ×1 at 0.4489 0.2611 0.4886
O ×1 at 0.4487 0.7531 0.4886
Volume 370.1 Å³ per formula unit, formation energy −2115 kcal/mol